# Rb2JAsF6 in Fm-3m (No. 225): J = Li, Na and Cs (computed, machine-learned potential, ±0.7 kcal/mol per atom)

| compound | a (Å) | volume per formula unit (Å³) | J–F distance (Å) | energy of formation (kcal/mol) |
| --- | --- | --- | --- | --- |
| Rb2LiAsF6 | 8.310 | 143.4 | 2.11 | -618 |
| Rb2NaAsF6 | 8.586 | 158.3 | 2.25 | -615 |
| Rb2CsAsF6 | 9.543 | 217.3 | 2.74 | -586 |